Relaxed crystal structures (computed, machine-learned potential, ±0.03 eV per atom)

Rb2HgIrF6
Space group I4/mmm (No. 139), 20 atoms in the conventional cell
Cell: a = 6.695 Å, c = 9.543 Å
Rb ×4 at 0.5000 0.0000 0.2500; neighbours 12 F at 3.38 Å
Hg ×2 at 0.0000 0.0000 0.5000
Ir ×2 at 0.0000 0.0000 0.0000; neighbours 6 F at 1.92–1.95 Å
F ×8 at 0.2032 0.2032 0.0000; neighbours 1 Ir at 1.92 Å, 4 Rb at 3.39 Å
F ×4 at 0.0000 0.0000 0.2044; neighbours 1 Ir at 1.95 Å, 4 Rb at 3.38 Å
Volume 213.9 Å³ per formula unit, formation energy −19.46 eV per formula unit

---

K2HgMoF6
Space group C2/m (No. 12), 20 atoms in the conventional cell
Cell: a = 9.071 Å, b = 9.236 Å, c = 6.248 Å, β = 127.90 °
K ×4 at 0.0000 0.7728 0.5000; neighbours 6 F at 2.60–2.88 Å
Hg ×2 at 0.0000 0.5000 0.0000
Mo ×2 at 0.5000 0.5000 0.0000; neighbours 6 F at 1.94–1.98 Å
F ×8 at 0.6684 0.6501 0.2479; neighbours 1 Mo at 1.94 Å, 2 K at 2.64–2.88 Å
F ×4 at 0.3884 0.5000 0.1906; neighbours 1 Mo at 1.98 Å, 2 K at 2.60 Å
Volume 206.5 Å³ per formula unit, formation energy −24.82 eV per formula unit

---

K2NiHgF6
Space group Fm-3m (No. 225), 40 atoms in the conventional cell
Cell: a = 8.451 Å
K ×8 at 0.2500 0.7500 0.7500; neighbours 12 F at 2.99 Å
Ni ×4 at 0.0000 0.5000 0.5000; neighbours 6 F at 1.98 Å
Hg ×4 at 0.0000 0.5000 0.0000; neighbours 6 F at 2.24 Å
F ×24 at 0.0000 0.5000 0.7348; neighbours 1 Ni at 1.98 Å, 1 Hg at 2.24 Å, 4 K at 2.99 Å
Volume 150.9 Å³ per formula unit, formation energy −23.67 eV per formula unit

---

K2HgScF6
Space group Fm-3m (No. 225), 40 atoms in the conventional cell
Cell: a = 8.954 Å
K ×8 at 0.7500 0.2500 0.2500; neighbours 12 F at 3.17 Å
Sc ×4 at 0.5000 0.5000 0.0000; neighbours 6 F at 2.00 Å
Hg ×4 at 0.5000 0.0000 0.0000; neighbours 6 F at 2.48 Å
F ×24 at 0.2234 0.0000 0.0000; neighbours 1 Sc at 2.00 Å, 1 Hg at 2.48 Å, 4 K at 3.17 Å
Volume 179.5 Å³ per formula unit, formation energy −29.70 eV per formula unit

---

Hg2Kr3Te4O4F26
Space group P2_1/c (No. 14), 78 atoms in the conventional cell
Cell: a = 8.767 Å, b = 17.420 Å, c = 9.786 Å, β = 121.23 °
Hg ×4 at 0.5626 0.6091 0.5241; neighbours 3 O at 2.01–2.75 Å
Te ×4 at 0.3320 0.5497 0.1319; neighbours 5 F at 1.83–1.84 Å, 1 O at 1.84 Å
Te ×4 at 0.8391 0.7540 0.7660; neighbours 1 O at 1.82 Å, 5 F at 1.83 Å
Kr ×2 at 0.0000 0.5000 0.5000; neighbours 2 F at 1.88 Å
Kr ×4 at 0.3421 0.6867 0.7617; neighbours 2 F at 1.88–1.89 Å
O ×4 at 0.4390 0.5310 0.3472; neighbours 1 Te at 1.84 Å, 2 Hg at 2.02–2.75 Å
O ×4 at 0.6719 0.6793 0.7145; neighbours 1 Te at 1.82 Å, 1 Hg at 2.01 Å
F ×4 at 0.1105 0.5586 0.1059; neighbours 1 Te at 1.83 Å
F ×4 at 0.5446 0.5453 0.1371; neighbours 1 Te at 1.84 Å
F ×4 at 0.2239 0.5653 0.9156; neighbours 1 Te at 1.84 Å
F ×4 at 0.3601 0.6547 0.1546; neighbours 1 Te at 1.84 Å
F ×4 at 0.2994 0.4467 0.0903; neighbours 1 Te at 1.83 Å
F ×4 at 0.0021 0.8319 0.8240; neighbours 1 Te at 1.83 Å
F ×4 at 0.7321 0.8147 0.8476; neighbours 1 Te at 1.85 Å
F ×4 at 0.9881 0.7144 0.9661; neighbours 1 Te at 1.83 Å
F ×4 at 0.7119 0.8030 0.5717; neighbours 1 Te at 1.84 Å
F ×4 at 0.9642 0.7003 0.6934; neighbours 1 Te at 1.84 Å
F ×4 at 0.8591 0.5355 0.5808; neighbours 1 Kr at 1.88 Å
F ×4 at 0.3498 0.7638 0.8992; neighbours 1 Kr at 1.88 Å
F ×4 at 0.3304 0.6077 0.6238; neighbours 1 Kr at 1.89 Å
Volume 639.0 Å³ per formula unit, formation energy −54.16 eV per formula unit

---

Na2HgMnF6
Space group Fm-3m (No. 225), 40 atoms in the conventional cell
Cell: a = 8.592 Å
Na ×8 at 0.7500 0.7500 0.2500
Mn ×4 at 0.5000 0.5000 0.5000; neighbours 6 F at 2.06 Å
Hg ×4 at 0.0000 0.0000 0.0000; neighbours 6 F at 2.23 Å
F ×24 at 0.7402 0.0000 0.0000; neighbours 1 Mn at 2.06 Å, 1 Hg at 2.23 Å
Volume 158.6 Å³ per formula unit, formation energy −23.79 eV per formula unit